# Lowest-energy products of mixtures of solids, 0 K (calculated, from a machine-learned potential)

InF3 + Co: no products of lower energy found
CuCl2 + ZnCl2: no products of lower energy found

UCl6 + GeCl4: no products of lower energy found
MgCl2 + 2 Cs ⟶ Mg + 2 CsCl   -58 ± 2 kcal/mol
MnO + Hg: no products of lower energy found
AgF + SmF3: no products of lower energy found
3 P2O5 + 10 Al ⟶ 6 P + 5 Al2O3   -922 ± 14 kcal/mol
ZnCl2 + Ag: no products of lower energy found
LiCl + UCl6: no products of lower energy found
NiF2 + KF ⟶ KNiF3   -12 ± 0.8 kcal/mol

MoO2 + Tc: no products of lower energy found
SiSe2 + 2 Ca ⟶ Si + 2 CaSe   -7.69 ± 0.19 eV
CdF2 + Rh: no products of lower energy found
Y2S3 + 2 Sm ⟶ Y + SmS + SmYS2   -2.08 ± 0.2 eV

ZnO + PbO2: no products of lower energy found
GeF4 + MoF6: no products of lower energy found
TlBr + MnBr2: no products of lower energy found
SnSe + Ho2Se3: no products of lower energy found
CoO + Be = Co + BeO   -90 ± 1.4 kcal/mol
Cs2Se + Dy = 2 Cs + DySe   -5 ± 4 kcal/mol
3 PmBr3 + Lu = LuBr3 + 3 PmBr2   -33 ± 6 kcal/mol
Dy2Se3 + Rb2Se: no products of lower energy found
CeO2 + In2O3: no products of lower energy found
GdBr3 + Lu: no products of lower energy found